Mixtures of solids and their lowest-energy products at 0 K (computed)

SiO2 + As2O3: no products of lower energy found
6 HI + 2 Sc -> 3 H2 + 2 ScI3   -240 ± 17 kcal/mol

---

Relaxed crystal structure (±0.7 kcal/mol per atom)

### SiO2
Space group P2 (No. 3), 12 atoms in the conventional cell
Cell: a = 4.278 Å, b = 4.198 Å, c = 7.829 Å, β = 93.96 °
Si ×2 at 0.4454 0.4164 0.1944
Si ×2 at 0.1384 0.0109 0.6788
O ×1 at 0.5000 0.3260 0.0000
O ×2 at 0.6248 0.7712 0.2061
O ×1 at 0.0000 0.8507 0.5000
O ×2 at 0.1072 0.2276 0.2147
O ×2 at 0.6247 0.2824 0.3663
Volume 35.1 Å³ per formula unit, formation energy -190 kcal/mol